# Relaxed crystal structures (calculated, from a machine-learned potential, ±5 kJ/mol per atom)

### As
Space group Pm-3m (No. 221), 1 atoms in the conventional cell
Cell: a = 2.687 Å
As ×1 at 0.0000 0.0000 0.0000; neighbours 6 As at 2.69 Å
Volume 19.4 Å³ per formula unit, formation energy 12 kJ/mol

### BaAuAs
Space group P6_3/mmc (No. 194), 6 atoms in the conventional cell
Cell: a = 4.516 Å, c = 9.002 Å
Ba ×2 at 0.0000 0.0000 0.0000; neighbours 6 Au at 3.44 Å, 6 As at 3.44 Å, 8 Ba at 4.50–4.52 Å
As ×2 at 0.6667 0.3333 0.7500; neighbours 3 Au at 2.61 Å, 6 Ba at 3.44 Å
Au ×2 at 0.6667 0.3333 0.2500; neighbours 3 As at 2.61 Å, 6 Ba at 3.44 Å
Volume 79.5 Å³ per formula unit, formation energy -291 kJ/mol

### Bi8AuAsCl9
Space group P2_1/c (No. 14), 76 atoms in the conventional cell
Cell: a = 10.205 Å, b = 14.735 Å, c = 14.030 Å, β = 93.74 °
Bi ×4 at 0.6204 0.0701 0.8195; neighbours 2 Cl at 3.17–3.25 Å
Bi ×4 at 0.5895 0.6893 0.5699; neighbours 2 Cl at 3.15–3.34 Å
Bi ×4 at 0.5497 0.8599 0.8475; neighbours 3 Cl at 3.16–3.37 Å
Bi ×4 at 0.2153 0.0506 0.0241; neighbours 2 Cl at 3.15–3.29 Å
Bi ×4 at 0.3240 0.4831 0.0431; neighbours 5 Cl at 2.63–3.29 Å, 1 As at 2.73 Å
Bi ×4 at 0.0536 0.6407 0.1831; neighbours 5 Cl at 2.68–3.37 Å, 1 As at 2.73 Å
Bi ×4 at 0.3009 0.8476 0.9739; neighbours 2 Cl at 3.11–3.29 Å
Bi ×4 at 0.9703 0.8593 0.3114; neighbours 5 Cl at 2.64–3.35 Å, 1 As at 2.72 Å
As ×4 at 0.2125 0.0070 0.7148; neighbours 1 Au at 2.54 Å, 3 Bi at 2.72 Å
Au ×4 at 0.3659 0.4937 0.3648; neighbours 1 As at 2.54 Å
Cl ×4 at 0.7386 0.2377 0.2496; neighbours 2 Bi at 2.68–3.25 Å
Cl ×4 at 0.1487 0.4920 0.8254; neighbours 2 Bi at 2.84 Å
Cl ×4 at 0.7801 0.7495 0.2434; neighbours 4 Bi at 2.66–3.37 Å
Cl ×4 at 0.1719 0.8534 0.5091; neighbours 4 Bi at 2.79–3.35 Å
Cl ×4 at 0.5021 0.9000 0.6265; neighbours 4 Bi at 2.71–3.34 Å
Cl ×4 at 0.4930 0.3642 0.1190; neighbours 3 Bi at 2.63–3.37 Å
Cl ×4 at 0.8325 0.8305 0.4868; neighbours 2 Bi at 2.77–2.94 Å
Cl ×4 at 0.0229 0.8687 0.8711; neighbours 3 Bi at 2.68–3.15 Å
Cl ×4 at 0.0159 0.8730 0.1290; neighbours 2 Bi at 2.64–3.29 Å
Volume 526.3 Å³ per formula unit, formation energy -1172 kJ/mol

### Ca2AuAs
Space group Fm-3m (No. 225), 16 atoms in the conventional cell
Cell: a = 7.195 Å
Ca ×8 at 0.7500 0.7500 0.7500; neighbours 4 Au at 3.12 Å, 4 As at 3.12 Å, 6 Ca at 3.60 Å
As ×4 at 0.0000 0.5000 0.0000; neighbours 8 Ca at 3.12 Å
Au ×4 at 0.5000 0.5000 0.0000; neighbours 8 Ca at 3.12 Å
Volume 93.1 Å³ per formula unit, formation energy -370 kJ/mol

### Cs2AuAsCl6
Space group Fm-3m (No. 225), 40 atoms in the conventional cell
Cell: a = 10.293 Å
Cs ×8 at 0.2500 0.7500 0.2500; neighbours 12 Cl at 3.64 Å
As ×4 at 0.5000 0.0000 0.5000; neighbours 6 Cl at 2.49 Å
Au ×4 at 0.0000 0.0000 0.5000; neighbours 6 Cl at 2.66 Å
Cl ×24 at 0.2418 0.0000 0.0000; neighbours 1 As at 2.49 Å, 1 Au at 2.66 Å, 4 Cs at 3.64 Å
Volume 272.6 Å³ per formula unit, formation energy -1220 kJ/mol

### K2AuAsCl6
Space group Fm-3m (No. 225), 40 atoms in the conventional cell
Cell: a = 10.174 Å
K ×8 at 0.2500 0.7500 0.2500; neighbours 12 Cl at 3.60 Å
As ×4 at 0.5000 0.0000 0.5000; neighbours 6 Cl at 2.47 Å
Au ×4 at 0.5000 0.0000 0.0000; neighbours 6 Cl at 2.62 Å
Cl ×24 at 0.7428 0.0000 0.5000; neighbours 1 As at 2.47 Å, 1 Au at 2.62 Å, 4 K at 3.60 Å
Volume 263.3 Å³ per formula unit, formation energy -1114 kJ/mol

### Cs2AuAsF6
Space group Fm-3m (No. 225), 40 atoms in the conventional cell
Cell: a = 9.023 Å
Cs ×8 at 0.7500 0.7500 0.2500; neighbours 12 F at 3.20 Å
As ×4 at 0.0000 0.0000 0.0000; neighbours 6 F at 2.04 Å
Au ×4 at 0.5000 0.0000 0.0000
F ×24 at 0.0000 0.0000 0.2259; neighbours 1 As at 2.04 Å, 4 Cs at 3.20 Å
Volume 183.6 Å³ per formula unit, formation energy -1993 kJ/mol

### Cs2AuAsI6
Space group Fm-3m (No. 225), 40 atoms in the conventional cell
Cell: a = 11.481 Å
Cs ×8 at 0.7500 0.2500 0.7500; neighbours 12 I at 4.06 Å
As ×4 at 0.5000 0.0000 0.0000; neighbours 6 I at 2.85 Å
Au ×4 at 0.0000 0.0000 0.0000; neighbours 6 I at 2.89 Å
I ×24 at 0.2484 0.0000 0.5000; neighbours 1 As at 2.85 Å, 1 Au at 2.89 Å, 4 Cs at 4.06 Å
Volume 378.3 Å³ per formula unit, formation energy -744 kJ/mol